## Relaxed crystal structures (calculated, ±1.2 kcal/mol per atom)

BaFeO3
Space group Pm-3m (No. 221), 5 atoms in the conventional cell
Cell: a = 3.927 Å
Ba ×1 at 0.5000 0.5000 0.5000; neighbours 12 O at 2.78 Å
Fe ×1 at 0.0000 0.0000 0.0000; neighbours 6 O at 1.96 Å
O ×3 at 0.5000 0.0000 0.0000; neighbours 2 Fe at 1.96 Å, 4 Ba at 2.78 Å
Volume 60.6 Å³ per formula unit, formation energy -252 kcal/mol
Same arrangement of atoms: RbSbO3, PrCrO3, RbMoO3, CoNdO3

---

Cs2PtC4N4I2
Space group P2_1/c (No. 14), 26 atoms in the conventional cell
Cell: a = 7.619 Å, b = 9.472 Å, c = 9.230 Å, β = 106.26 °
Cs ×4 at 0.5186 0.7774 0.3824; neighbours 6 N at 3.15–3.37 Å, 3 I at 3.96–4.09 Å
Pt ×2 at 0.0000 0.0000 0.0000; neighbours 4 C at 2.00 Å, 2 I at 2.69 Å
C ×4 at 0.1965 0.0253 0.8960; neighbours 1 N at 1.16 Å, 1 Pt at 2.01 Å
C ×4 at 0.8166 0.9623 0.8014; neighbours 1 N at 1.16 Å, 1 Pt at 2.00 Å
I ×4 at 0.9226 0.2772 0.9707; neighbours 1 Pt at 2.69 Å, 3 Cs at 3.96–4.09 Å
N ×4 at 0.3150 0.0411 0.8410; neighbours 1 C at 1.16 Å, 3 Cs at 3.21–3.37 Å
N ×4 at 0.7044 0.9386 0.6896; neighbours 1 C at 1.16 Å, 3 Cs at 3.15–3.28 Å
Volume 319.7 Å³ per formula unit, formation energy -72 kcal/mol

---

Hg11Ga4As4Br16
Space group C2/m (No. 12), 70 atoms in the conventional cell
Cell: a = 13.171 Å, b = 7.503 Å, c = 22.504 Å, β = 98.17 °
Ga ×4 at 0.3613 0.0000 0.1098; neighbours 4 Br at 2.29–2.35 Å
Ga ×4 at 0.2429 0.0000 0.6132; neighbours 4 Br at 2.32–2.34 Å
Hg ×4 at 0.4674 0.5000 0.8840; neighbours 1 As at 2.54 Å, 1 Hg at 2.58 Å
Hg ×4 at 0.2320 0.0000 0.2836; neighbours 2 As at 2.45 Å
Hg ×4 at 0.0297 0.5000 0.5568; neighbours 1 As at 2.52 Å, 1 Hg at 2.57 Å, 2 Br at 3.45 Å
Hg ×8 at 0.0180 0.7488 0.7212; neighbours 2 As at 2.45 Å
Hg ×2 at 0.5000 0.5000 0.0000; neighbours 2 Hg at 2.58 Å
As ×4 at 0.0563 0.0000 0.2301; neighbours 4 Hg at 2.45–2.54 Å
As ×4 at 0.4119 0.0000 0.3316; neighbours 4 Hg at 2.46–2.52 Å
Br ×8 at 0.2110 0.7488 0.8493; neighbours 1 Ga at 2.34 Å
Br ×4 at 0.4311 0.5000 0.4219; neighbours 1 Ga at 2.32 Å
Br ×4 at 0.4645 0.0000 0.8496; neighbours 1 Ga at 2.35 Å
Br ×8 at 0.3232 0.7448 0.5838; neighbours 1 Ga at 2.33 Å, 1 Hg at 3.45 Å
Br ×4 at 0.2635 0.0000 0.7182; neighbours 1 Ga at 2.34 Å
Br ×4 at 0.1633 0.5000 0.9931; neighbours 1 Ga at 2.29 Å
Volume 1100.7 Å³ per formula unit, formation energy -495 kcal/mol

---

CsLa
Space group P6_3mc (No. 186), 4 atoms in the conventional cell
Cell: a = 3.841 Å, c = 15.082 Å
Cs ×2 at 0.3333 0.6667 0.0689; neighbours 10 La at 3.58–5.25 Å, 6 Cs at 3.84 Å
La ×2 at 0.3333 0.6667 0.3061; neighbours 10 Cs at 3.58–5.25 Å, 6 La at 3.84 Å
Volume 96.4 Å³ per formula unit, formation energy 23 kcal/mol
Same arrangement of atoms: CsAc

---

La5Sn3
Space group P6_3/mcm (No. 193), 16 atoms in the conventional cell
Cell: a = 9.461 Å, c = 6.913 Å
La ×4 at 0.3333 0.6667 0.5000; neighbours 6 Sn at 3.39 Å, 8 La at 3.46–4.03 Å
La ×6 at 0.7547 0.0000 0.2500; neighbours 5 Sn at 3.25–3.73 Å, 10 La at 4.02–4.16 Å
Sn ×6 at 0.3927 0.0000 0.2500; neighbours 9 La at 3.25–3.73 Å
Volume 268.0 Å³ per formula unit, formation energy -150 kcal/mol
Same arrangement of atoms: Dy5Pb3, Er5Pt3, Dy5Ge3, Dy5Sb3

---

Rb4CaSe4O14
Space group P1 (No. 1), 23 atoms in the conventional cell
Cell: a = 6.546 Å, b = 7.368 Å, c = 9.944 Å, α = 111.41 °, β = 102.04 °, γ = 90.58 °
Rb ×1 at 0.8022 0.7096 0.4809; neighbours 8 O at 2.76–3.70 Å
Rb ×1 at 0.8818 0.1668 0.8298; neighbours 10 O at 2.83–3.52 Å
Rb ×1 at 0.3020 0.4255 0.6925; neighbours 8 O at 2.75–3.53 Å
Rb ×1 at 0.2446 0.9472 0.3181; neighbours 8 O at 2.74–3.51 Å
Ca ×1 at 0.4681 0.3181 0.0886; neighbours 6 O at 2.18–2.51 Å
Se ×1 at 0.6434 0.8259 0.0992; neighbours 4 O at 1.60–1.77 Å
Se ×1 at 0.9002 0.6609 0.8555; neighbours 4 O at 1.61–1.79 Å
Se ×1 at 0.3559 0.9576 0.6938; neighbours 3 O at 1.68–1.72 Å
Se ×1 at 0.0785 0.3720 0.2403; neighbours 4 O at 1.63–1.65 Å
O ×1 at 0.5117 0.6130 0.0242; neighbours 1 Se at 1.62 Å, 1 Ca at 2.51 Å, 1 Rb at 3.07 Å
O ×1 at 0.0396 0.5784 0.9699; neighbours 1 Se at 1.61 Å, 3 Rb at 2.91–3.51 Å
O ×1 at 0.4251 0.1689 0.8488; neighbours 1 Se at 1.72 Å, 1 Ca at 2.18 Å, 3 Rb at 2.88–3.52 Å
O ×1 at 0.8358 0.4157 0.1842; neighbours 1 Se at 1.65 Å, 1 Ca at 2.39 Å, 2 Rb at 3.01–3.41 Å
O ×1 at 0.8194 0.8543 0.2453; neighbours 1 Se at 1.60 Å, 2 Rb at 2.74–2.93 Å
O ×1 at 0.7258 0.4998 0.7268; neighbours 1 Se at 1.61 Å, 3 Rb at 2.75–3.45 Å
O ×1 at 0.1325 0.0118 0.6043; neighbours 1 Se at 1.68 Å, 4 Rb at 2.82–2.98 Å
O ×1 at 0.2605 0.5401 0.2558; neighbours 1 Se at 1.65 Å, 1 Ca at 2.51 Å, 2 Rb at 2.84–3.70 Å
O ×1 at 0.5023 0.0080 0.1208; neighbours 1 Se at 1.61 Å, 1 Ca at 2.43 Å, 1 Rb at 2.98 Å
O ×1 at 0.0269 0.7829 0.7888; neighbours 1 Se at 1.61 Å, 3 Rb at 2.91–3.17 Å
O ×1 at 0.5303 0.9763 0.5963; neighbours 1 Se at 1.68 Å, 4 Rb at 2.76–3.53 Å
O ×1 at 0.0993 0.3511 0.3998; neighbours 1 Se at 1.63 Å, 3 Rb at 2.78–3.26 Å
O ×1 at 0.7610 0.8482 0.9600; neighbours 2 Se at 1.77 Å, 1 Rb at 3.23 Å
O ×1 at 0.1364 0.1762 0.1138; neighbours 1 Se at 1.64 Å, 1 Ca at 2.50 Å, 2 Rb at 2.94–3.07 Å
Volume 434.7 Å³ per formula unit, formation energy -807 kcal/mol